# Relaxed crystal structures (computed, ±1.2 kcal/mol per atom)

BaRh3Pb6
Space group Cmcm (No. 63), 40 atoms in the conventional cell
Cell: a = 8.153 Å, b = 26.816 Å, c = 4.473 Å
Ba ×4 at 0.5000 0.4109 0.2500; neighbours 13 Pb at 3.49–4.36 Å, 4 Rh at 4.27–4.31 Å, 4 Ba at 4.47–5.27 Å
Rh ×8 at 0.6883 0.2170 0.7500; neighbours 7 Pb at 2.68–3.02 Å, 3 Rh at 3.03–3.07 Å, 1 Ba at 4.27 Å
Rh ×4 at 0.5000 0.0371 0.7500; neighbours 7 Pb at 2.61–2.80 Å, 2 Rh at 2.99 Å, 2 Ba at 4.31 Å
Pb ×8 at 0.2966 0.0463 0.2500; neighbours 3 Rh at 2.78 Å, 4 Pb at 3.32–3.42 Å, 3 Ba at 3.49–4.36 Å
Pb ×8 at 0.1987 0.1704 0.2500; neighbours 3 Rh at 2.72–3.02 Å, 7 Pb at 3.24–3.47 Å, 2 Ba at 3.52 Å
Pb ×4 at 0.5000 0.2514 0.2500; neighbours 6 Rh at 2.68–2.87 Å, 6 Pb at 3.28–3.47 Å, 1 Ba at 4.28 Å
Pb ×4 at 0.0000 0.3654 0.2500; neighbours 3 Rh at 2.61–2.69 Å, 4 Pb at 3.46 Å, 2 Ba at 4.26 Å
Volume 244.5 Å³ per formula unit, formation energy −75 kcal/mol

CeCoRh
Space group Imma (No. 74), 12 atoms in the conventional cell
Cell: a = 5.028 Å, b = 5.380 Å, c = 7.312 Å
Ce ×4 at 0.0000 0.2500 0.1207; neighbours 6 Rh at 2.98–3.08 Å, 6 Co at 2.99–3.12 Å, 6 Ce at 3.15–5.03 Å
Co ×4 at 0.7500 0.2500 0.7500; neighbours 2 Co at 2.51 Å, 4 Rh at 2.59 Å, 6 Ce at 2.99–3.12 Å
Rh ×4 at 0.5000 0.5000 0.0000; neighbours 4 Co at 2.59 Å, 2 Rh at 2.69 Å, 6 Ce at 2.98–3.08 Å
Volume 49.5 Å³ per formula unit, formation energy −35 kcal/mol

* * *

# Relaxed crystal structure (±0.05 eV/atom)

### LiMg2
Space group C2/m (No. 12), 12 atoms in the conventional cell
Cell: a = 10.866 Å, b = 3.424 Å, c = 7.139 Å, β = 109.16 °
Li ×4 at 0.3263 0.5000 0.9244
Mg ×4 at 0.0075 0.5000 0.2317
Mg ×4 at 0.3334 0.5000 0.4054
Volume 62.7 Å³ per formula unit, formation energy -0.044 eV/atom